# Crystal structure (calculated, machine-learned potential, ±3 kJ/mol per atom)

Co6Cu2La7SmO20
Space group P1 (No. 1), 144 atoms in the conventional cell
Cell: a = 10.707 Å, b = 11.251 Å, c = 17.728 Å, α = 71.52 °, β = 72.44 °, γ = 90.00 °
La: neighbours 8 to 9 O at 2.32–3.41 Å
Sm: neighbours 8 O at 2.27–3.20 Å
Co: neighbours 4 to 6 O at 1.90–2.27 Å
Cu: neighbours 6 O at 1.91–2.40 Å
O: neighbours 0 to 2 Co at 1.90–2.27 Å, 1 to 4 La at 2.32–3.41 Å, 0 to 2 Cu at 1.91–2.40 Å, 0 to 2 Sm at 2.27–3.20 Å
Volume 480.1 Å³ per formula unit, formation energy -8800 kJ/mol


# Crystal structures (±0.03 eV per atom)

### Co7CuLa4Sm4O20
Space group P1 (No. 1), 144 atoms in the conventional cell
Cell: a = 10.754 Å, b = 11.331 Å, c = 17.332 Å, α = 70.95 °, β = 72.06 °, γ = 89.99 °
La: neighbours 8 to 9 O at 2.31–3.40 Å
Sm: neighbours 7 to 8 O at 2.22–3.29 Å
Co: neighbours 4 to 6 O at 1.89–2.26 Å
Cu: neighbours 6 O at 1.91–2.43 Å
O: neighbours 0 to 2 Co at 1.89–2.26 Å, 0 to 4 La at 2.31–3.40 Å, 0 to 4 Sm at 2.22–3.29 Å, 0 to 2 Cu at 1.91–2.43 Å
Volume 471.9 Å³ per formula unit, formation energy -91.54 eV per formula unit

### Sr16Co11Cu8La3O46
Space group P4mm (No. 99), 84 atoms in the conventional cell
Cell: a = 3.875 Å, c = 67.962 Å
Sr: neighbours 8 to 12 O at 2.47–2.84 Å
La: neighbours 12 O at 2.56–2.82 Å
Co: neighbours 4 to 6 O at 1.76–1.94 Å
Cu: neighbours 4 to 5 O at 1.94–2.06 Å
O: neighbours 0 to 2 Co at 1.76–1.94 Å, 0 to 4 Sr at 2.47–2.84 Å, 0 to 4 La at 2.56–2.82 Å, 0 to 2 Cu at 1.94–2.06 Å
Volume 1020.3 Å³ per formula unit, formation energy -173.25 eV per formula unit

### Li4CoCu2Mn3P6O24
Space group P1 (No. 1), 40 atoms in the conventional cell
Cell: a = 8.100 Å, b = 8.100 Å, c = 8.704 Å, α = 95.98 °, β = 114.55 °, γ = 116.14 °
Li ×1 at 0.5246 0.7831 0.8864; neighbours 5 O at 1.93–2.22 Å
Li ×1 at 0.4689 0.1989 0.1340; neighbours 5 O at 1.99–2.15 Å
Li ×1 at 0.9921 0.6294 0.8268; neighbours 3 O at 1.95–2.09 Å
Li ×1 at 0.0955 0.9056 0.3820; neighbours 5 O at 1.90–2.34 Å
Mn ×1 at 0.3096 0.3586 0.6544; neighbours 6 O at 1.85–2.45 Å
Mn ×1 at 0.6983 0.1419 0.8235; neighbours 6 O at 1.86–2.56 Å
Mn ×1 at 0.6685 0.6321 0.3291; neighbours 5 O at 2.02–2.14 Å
Co ×1 at 0.3200 0.8295 0.2128; neighbours 6 O at 2.02–2.45 Å
Cu ×1 at 0.0048 0.0049 0.0037; neighbours 4 O at 1.96–1.99 Å
Cu ×1 at 0.9923 0.4941 0.4872; neighbours 4 O at 1.92–2.02 Å
P ×1 at 0.7985 0.0509 0.2529; neighbours 4 O at 1.51–1.56 Å
P ×1 at 0.2029 0.4061 0.9561; neighbours 4 O at 1.51–1.56 Å
P ×1 at 0.4320 0.7459 0.5327; neighbours 4 O at 1.50–1.57 Å
P ×1 at 0.5392 0.2642 0.4677; neighbours 4 O at 1.51–1.56 Å
P ×1 at 0.7861 0.5767 0.0213; neighbours 4 O at 1.51–1.58 Å
P ×1 at 0.2231 0.9583 0.7529; neighbours 4 O at 1.52–1.55 Å
O ×1 at 0.3979 0.4096 0.0886; neighbours 1 P at 1.51 Å, 1 Li at 2.05 Å, 1 Mn at 2.09 Å
O ×1 at 0.4737 0.6690 0.3974; neighbours 1 P at 1.50 Å, 1 Mn at 2.02 Å, 1 Co at 2.45 Å
O ×1 at 0.8415 0.9133 0.3445; neighbours 1 P at 1.51 Å, 1 Li at 1.98 Å, 1 Mn at 2.03 Å
O ×1 at 0.8068 0.0098 0.0780; neighbours 1 P at 1.56 Å, 1 Li at 1.97 Å, 1 Cu at 1.98 Å, 1 Mn at 2.56 Å
O ×1 at 0.5770 0.0150 0.1991; neighbours 1 P at 1.53 Å, 1 Co at 2.02 Å, 1 Li at 2.05 Å
O ×1 at 0.9770 0.2641 0.3804; neighbours 1 P at 1.54 Å, 1 Cu at 1.92 Å, 1 Mn at 2.45 Å
O ×1 at 0.0079 0.2353 0.9516; neighbours 1 P at 1.56 Å, 1 Cu at 1.96 Å, 1 Mn at 1.98 Å
O ×1 at 0.1519 0.3584 0.7594; neighbours 1 P at 1.54 Å, 1 Mn at 1.85 Å
O ×1 at 0.6680 0.2013 0.6007; neighbours 1 P at 1.51 Å, 1 Mn at 1.99 Å
O ×1 at 0.3039 0.5936 0.5998; neighbours 1 P at 1.57 Å, 1 Cu at 1.99 Å, 1 Mn at 2.02 Å, 1 Li at 2.20 Å
O ×1 at 0.3329 0.0975 0.2965; neighbours 1 P at 1.54 Å, 2 Li at 2.15–2.34 Å, 1 Co at 2.16 Å
O ×1 at 0.7636 0.3904 0.9298; neighbours 1 P at 1.53 Å, 1 Mn at 1.86 Å
O ×1 at 0.2137 0.5998 0.0021; neighbours 1 P at 1.53 Å, 1 Li at 1.95 Å, 1 Co at 2.03 Å
O ×1 at 0.6466 0.8978 0.7106; neighbours 1 P at 1.55 Å, 1 Mn at 1.89 Å, 1 Li at 2.22 Å
O ×1 at 0.6881 0.3972 0.4047; neighbours 1 P at 1.56 Å, 1 Cu at 1.98 Å, 1 Li at 2.12 Å, 1 Mn at 2.13 Å
O ×1 at 0.2929 0.8229 0.4374; neighbours 1 P at 1.52 Å, 1 Li at 1.90 Å, 1 Co at 2.06 Å
O ×1 at 0.8442 0.5977 0.2145; neighbours 1 P at 1.51 Å, 1 Mn at 2.14 Å, 1 Li at 2.19 Å
O ×1 at 0.9797 0.7548 0.0257; neighbours 1 P at 1.58 Å, 1 Li at 1.98 Å, 1 Cu at 1.98 Å, 1 Co at 2.28 Å
O ×1 at 0.0431 0.7403 0.6340; neighbours 1 P at 1.55 Å, 1 Cu at 2.02 Å, 1 Li at 2.09 Å
O ×1 at 0.4436 0.9809 0.8375; neighbours 1 P at 1.54 Å, 1 Mn at 1.96 Å, 1 Li at 2.00 Å
O ×1 at 0.1897 0.0119 0.9061; neighbours 1 P at 1.52 Å, 1 Cu at 1.99 Å, 1 Li at 1.99 Å
O ×1 at 0.2296 0.0915 0.6394; neighbours 1 P at 1.54 Å, 1 Mn at 1.94 Å, 1 Li at 2.07 Å
O ×1 at 0.4847 0.3895 0.5579; neighbours 1 P at 1.53 Å, 1 Mn at 1.87 Å
O ×1 at 0.5856 0.5780 0.9040; neighbours 1 P at 1.52 Å, 1 Li at 1.93 Å, 1 Mn at 2.13 Å
Volume 436.5 Å³ per formula unit, formation energy -90.45 eV per formula unit

### Li2CoCuO4
Space group Imma (No. 74), 32 atoms in the conventional cell
Cell: a = 5.658 Å, b = 5.721 Å, c = 8.058 Å
Li ×4 at 0.7500 0.7500 0.7500; neighbours 6 O at 2.11 Å
Li ×4 at 0.5000 0.0000 0.5000; neighbours 6 O at 2.05 Å
Co ×4 at 0.7500 0.2500 0.7500; neighbours 6 O at 1.92 Å
Cu ×4 at 0.0000 0.5000 0.5000; neighbours 6 O at 1.98 Å
O ×8 at 0.5000 0.5234 0.2453; neighbours 2 Co at 1.92 Å, 1 Cu at 1.98 Å, 3 Li at 2.06–2.11 Å
O ×8 at 0.2404 0.2500 0.5124; neighbours 1 Co at 1.92 Å, 2 Cu at 1.98 Å, 3 Li at 2.05–2.12 Å
Volume 65.2 Å³ per formula unit, formation energy -11.82 eV per formula unit

### Li2CoCuO4
Space group I-4m2 (No. 119), 16 atoms in the conventional cell
Cell: a = 3.978 Å, c = 8.251 Å
Li ×2 at 0.5000 0.0000 0.7500; neighbours 6 O at 2.00–2.19 Å
Li ×2 at 0.5000 0.5000 0.0000; neighbours 6 O at 1.99–2.25 Å
Co ×2 at 0.5000 0.5000 0.5000; neighbours 6 O at 1.88–1.99 Å
Cu ×2 at 0.0000 0.5000 0.7500; neighbours 6 O at 1.93–2.00 Å
O ×4 at 0.0000 0.5000 0.9844; neighbours 1 Cu at 1.93 Å, 3 Li at 1.99–2.19 Å, 2 Co at 1.99 Å
O ×4 at 0.0000 0.0000 0.7725; neighbours 1 Co at 1.88 Å, 3 Li at 2.00–2.25 Å, 2 Cu at 2.00 Å
Volume 65.3 Å³ per formula unit, formation energy -11.18 eV per formula unit

### Li3Co4CuO8
Space group C2/m (No. 12), 32 atoms in the conventional cell
Cell: a = 9.894 Å, b = 5.628 Å, c = 5.628 Å, β = 122.48 °
Li ×4 at 0.2500 0.7500 0.0000; neighbours 6 O at 2.07–2.25 Å
Li ×2 at 0.5000 0.5000 0.5000; neighbours 6 O at 1.98–2.03 Å
Co ×2 at 0.5000 0.0000 0.5000; neighbours 6 O at 1.94 Å
Co ×2 at 0.5000 0.5000 0.0000; neighbours 6 O at 2.05–2.23 Å
Co ×4 at 0.2500 0.7500 0.5000; neighbours 6 O at 1.92 Å
Cu ×2 at 0.0000 0.5000 0.0000; neighbours 6 O at 1.97–2.20 Å
O ×4 at 0.2370 0.0000 0.7194; neighbours 2 Co at 1.92 Å, 3 Li at 1.98–2.07 Å, 1 Cu at 2.20 Å
O ×8 at 0.0198 0.2609 0.2719; neighbours 3 Co at 1.92–2.05 Å, 1 Cu at 1.97 Å, 2 Li at 2.03–2.25 Å
O ×4 at 0.2337 0.5000 0.7154; neighbours 4 Co at 1.92–2.23 Å, 2 Li at 2.07 Å
Volume 132.2 Å³ per formula unit, formation energy -23.76 eV per formula unit

### LiCoCuO4
Space group P-1 (No. 2), 14 atoms in the conventional cell
Cell: a = 5.551 Å, b = 5.677 Å, c = 5.681 Å, α = 118.78 °, β = 90.05 °, γ = 118.68 °
Li ×1 at 0.5000 0.5000 0.5000; neighbours 6 O at 2.07–2.25 Å
Li ×1 at 0.5000 0.0000 0.5000; neighbours 6 O at 2.01–2.18 Å
Co ×1 at 0.0000 0.5000 0.0000; neighbours 6 O at 1.84–1.92 Å
Co ×1 at 0.5000 0.5000 0.0000; neighbours 6 O at 1.82–1.89 Å
Cu ×1 at 0.0000 0.0000 0.5000; neighbours 6 O at 1.84–2.24 Å
Cu ×1 at 0.0000 0.0000 0.0000; neighbours 6 O at 1.98–1.99 Å
O ×2 at 0.7462 0.9507 0.2430; neighbours 2 Cu at 1.85–1.99 Å, 1 Co at 1.89 Å, 1 Li at 2.01 Å
O ×2 at 0.2694 0.5343 0.8078; neighbours 2 Co at 1.82–1.84 Å, 1 Li at 2.16 Å, 1 Cu at 2.24 Å
O ×2 at 0.7570 0.5221 0.7838; neighbours 2 Co at 1.88–1.91 Å, 1 Cu at 1.99 Å, 2 Li at 2.07–2.18 Å
O ×2 at 0.7920 0.0404 0.7538; neighbours 2 Cu at 1.84–1.98 Å, 1 Co at 1.92 Å, 2 Li at 2.02–2.25 Å
Volume 65.6 Å³ per formula unit, formation energy -7.54 eV per formula unit

### Li2CoCuO4
Space group C2 (No. 5), 32 atoms in the conventional cell
Cell: a = 7.986 Å, b = 5.820 Å, c = 5.815 Å, β = 90.11 °
Li ×4 at 0.7526 0.2499 0.7430; neighbours 6 O at 2.02–2.21 Å
Li ×2 at 0.0000 0.4988 0.0000; neighbours 6 O at 2.05–2.19 Å
Li ×2 at 0.0000 0.9944 0.5000; neighbours 6 O at 2.05–2.11 Å
Co ×2 at 0.0000 0.4981 0.5000; neighbours 6 O at 1.90–1.99 Å
Co ×2 at 0.0000 0.9839 0.0000; neighbours 6 O at 1.84–2.24 Å
Cu ×4 at 0.2410 0.2515 0.7434; neighbours 6 O at 1.82–2.33 Å
O ×4 at 0.0101 0.2652 0.7365; neighbours 1 Cu at 1.85 Å, 2 Co at 1.93–2.24 Å, 3 Li at 2.05–2.09 Å
O ×4 at 0.0236 0.7391 0.2600; neighbours 1 Cu at 1.88 Å, 2 Co at 1.99–2.09 Å, 3 Li at 2.05–2.21 Å
O ×4 at 0.7275 0.5283 0.9702; neighbours 1 Co at 1.84 Å, 2 Cu at 1.85–2.33 Å, 3 Li at 2.10–2.19 Å
O ×4 at 0.2362 0.4784 0.5269; neighbours 2 Cu at 1.82–2.24 Å, 1 Co at 1.90 Å, 3 Li at 2.02–2.11 Å
Volume 67.6 Å³ per formula unit, formation energy -11.34 eV per formula unit